# Mixtures of solids and their lowest-energy products at 0 K (calculated, machine-learned potential)

La2S3 + 3 Eu = 2 La + 3 EuS
Formation energies (kcal/mol): La2S3 -287.1; Eu 0.0; La 0.0; EuS -114.3.
ΔE = 2×(0.0) + 3×(-114.3) − 1×(-287.1) − 3×(0.0) ≈ -56 ± 6 kcal/mol

HgCl2 + Ir: no products of lower energy found

3 VF5 + 6 Tl = VF3 + 2 Tl3VF6
Formation energies (kcal/mol): VF5 -360.5; Tl 0.0; VF3 -292.1; Tl3VF6 -531.7.
ΔE = 1×(-292.1) + 2×(-531.7) − 3×(-360.5) − 6×(0.0) ≈ -274 ± 11 kcal/mol

---

GaI3 + In → GaI2 + InI   -8 ± 2 kcal/mol
Rh2S3 + Hg: no products of lower energy found
PbO2 + Au2O3: no products of lower energy found
TlF3 + IrF4: no products of lower energy found
HfBr4 + CoBr2: no products of lower energy found
BeCl2 + CeCl3: no products of lower energy found

---

RhF3 + Al → Rh + AlF3
Formation energies (kJ/mol): RhF3 -634; Al 0; Rh 0; AlF3 -1515.
ΔE = 1×(0) + 1×(-1515) − 1×(-634) − 1×(0) = -881 ± 10 kJ/mol

Sc2Se3 + Li2Se: no products of lower energy found

PdI2 + InI3: no products of lower energy found